Relaxed crystal structures (calculated, ±5 kJ/mol per atom)

Ag4In
Space group R-3m (No. 166), 15 atoms in the conventional cell
Cell: a = 2.974 Å, c = 35.099 Å
In ×3 at 0.0000 0.0000 0.0000; neighbours 6 In at 2.97 Å, 6 Ag at 2.97 Å
Ag ×6 at 0.3333 0.6667 0.2641; neighbours 9 Ag at 2.85–2.97 Å, 3 In at 2.97 Å
Ag ×6 at 0.0000 0.0000 0.1992; neighbours 12 Ag at 2.85–2.97 Å
Volume 89.6 Å³ per formula unit, formation energy 9 kJ/mol
Same arrangement of atoms: WIr4, MoPd4, BaSr4, Co4Al

---

Ag3In
Space group P-6m2 (No. 187), 4 atoms in the conventional cell
Cell: a = 2.999 Å, c = 9.320 Å
In ×1 at 0.3333 0.6667 0.5000; neighbours 6 Ag at 2.95 Å, 6 In at 3.00 Å
Ag ×1 at 0.3333 0.6667 0.0000; neighbours 12 Ag at 2.85–3.00 Å
Ag ×2 at 0.6667 0.3333 0.7566; neighbours 9 Ag at 2.85–3.00 Å, 3 In at 2.95 Å
Volume 72.6 Å³ per formula unit, formation energy 3 kJ/mol
Same arrangement of atoms: LiMg3, Tc3Pd, MgZn3, MoTc3

---

Ag3In
Space group P4/mmm (No. 123), 4 atoms in the conventional cell
Cell: a = 3.429 Å, c = 6.107 Å
In ×1 at 0.5000 0.5000 0.0000; neighbours 10 Ag at 2.90–3.05 Å, 4 In at 3.43 Å
Ag ×2 at 0.0000 0.0000 0.7401; neighbours 10 Ag at 2.83–3.43 Å, 4 In at 2.90 Å
Ag ×1 at 0.5000 0.5000 0.5000; neighbours 12 Ag at 2.83–3.43 Å, 2 In at 3.05 Å
Volume 71.8 Å³ per formula unit, formation energy -15 kJ/mol
Same arrangement of atoms: Pd3In, Co3Sn

---

K2AgIn3Se6
Space group C2/c (No. 15), 96 atoms in the conventional cell
Cell: a = 11.601 Å, b = 11.589 Å, c = 21.217 Å, β = 98.12 °
K ×8 at 0.3447 0.5500 0.0830; neighbours 7 Se at 3.29–3.62 Å
K ×8 at 0.0699 0.3228 0.0829; neighbours 7 Se at 3.29–3.62 Å
In ×8 at 0.7132 0.5632 0.6112; neighbours 4 Se at 2.57–2.59 Å
In ×8 at 0.9647 0.3150 0.6109; neighbours 4 Se at 2.57 Å
In ×8 at 0.7525 0.3137 0.7500; neighbours 4 Se at 2.55 Å
Ag ×4 at 0.0000 0.5632 0.7500; neighbours 4 Se at 2.64–2.67 Å
Ag ×4 at 0.0000 0.0654 0.7500; neighbours 4 Se at 2.64–2.67 Å
Se ×8 at 0.8446 0.4641 0.5383; neighbours 2 In at 2.59 Å, 3 K at 3.29–3.62 Å
Se ×8 at 0.0452 0.1645 0.5385; neighbours 2 In at 2.58 Å, 3 K at 3.29–3.62 Å
Se ×8 at 0.5994 0.5755 0.1739; neighbours 2 In at 2.57 Å, 1 Ag at 2.67 Å, 2 K at 3.31–3.45 Å
Se ×8 at 0.1400 0.2977 0.3265; neighbours 2 In at 2.57 Å, 1 Ag at 2.67 Å, 2 K at 3.32–3.44 Å
Se ×8 at 0.8430 0.8173 0.1734; neighbours 2 In at 2.55–2.58 Å, 1 Ag at 2.64 Å, 2 K at 3.31–3.47 Å
Se ×8 at 0.8814 0.5535 0.3262; neighbours 2 In at 2.56–2.57 Å, 1 Ag at 2.64 Å, 2 K at 3.30–3.47 Å
Volume 353.0 Å³ per formula unit, formation energy -1045 kJ/mol

---

LiAgIn2
Space group Fm-3m (No. 225), 16 atoms in the conventional cell
Cell: a = 6.728 Å
Li ×4 at 0.0000 0.5000 0.5000; neighbours 8 In at 2.91 Å, 6 Ag at 3.36 Å
In ×8 at 0.7500 0.7500 0.2500; neighbours 4 Ag at 2.91 Å, 4 Li at 2.91 Å, 6 In at 3.36 Å
Ag ×4 at 0.0000 0.5000 0.0000; neighbours 8 In at 2.91 Å, 6 Li at 3.36 Å
Volume 76.1 Å³ per formula unit, formation energy -71 kJ/mol
Same arrangement of atoms: Tm2RuCu, Ni2CuGa, Nb2TcRe, TiCu2Cd

---

LiAg2In
Space group Fm-3m (No. 225), 16 atoms in the conventional cell
Cell: a = 6.496 Å
Li ×4 at 0.5000 0.0000 0.0000; neighbours 8 Ag at 2.81 Å, 6 In at 3.25 Å
In ×4 at 0.0000 0.5000 0.5000; neighbours 8 Ag at 2.81 Å, 6 Li at 3.25 Å
Ag ×8 at 0.7500 0.2500 0.7500; neighbours 4 In at 2.81 Å, 4 Li at 2.81 Å, 6 Ag at 3.25 Å
Volume 68.5 Å³ per formula unit, formation energy -88 kJ/mol
Same arrangement of atoms: MgNbOs2, CaAg2Sn, Sc2TcCu, VTc2Ge

---

Lu2AgIn
Space group Fm-3m (No. 225), 16 atoms in the conventional cell
Cell: a = 7.195 Å
Lu ×8 at 0.7500 0.7500 0.2500; neighbours 4 Ag at 3.12 Å, 4 In at 3.12 Å, 6 Lu at 3.60 Å
In ×4 at 0.5000 0.5000 0.5000; neighbours 8 Lu at 3.12 Å
Ag ×4 at 0.0000 0.5000 0.5000; neighbours 8 Lu at 3.12 Å
Volume 93.1 Å³ per formula unit, formation energy -166 kJ/mol
Same arrangement of atoms: MgY2Zn, Ca2ZnGa, Ba2ZnHg, NaSr2Tl

---

Mg2AgIn
Space group Cm (No. 8), 8 atoms in the conventional cell
Cell: a = 10.871 Å, b = 3.175 Å, c = 5.152 Å, β = 114.61 °
Mg ×2 at 0.7461 0.5000 0.6937; neighbours 4 Ag at 2.90–3.16 Å, 3 In at 2.97–3.06 Å, 5 Mg at 3.11–3.20 Å
Mg ×2 at 0.0161 0.0000 0.0799; neighbours 3 Ag at 2.88–3.09 Å, 4 In at 3.02–3.06 Å, 5 Mg at 3.11–3.20 Å
In ×2 at 0.9860 0.5000 0.5576; neighbours 3 Ag at 2.96–3.27 Å, 7 Mg at 2.97–3.06 Å, 2 In at 3.17 Å
Ag ×2 at 0.7517 0.0000 0.1688; neighbours 7 Mg at 2.88–3.16 Å, 3 In at 2.96–3.27 Å, 2 Ag at 3.17 Å
Volume 80.8 Å³ per formula unit, formation energy -41 kJ/mol

Crystal structures of Ag3In (±7 meV/atom)

1) P-6m2, 72.6 Å³ per formula unit, energy above the lowest 92 meV/atom; a = 2.999 Å, c = 9.320 Å
   In (0.333, 0.667, 0.500): 6 Ag at 2.95 Å, 6 In at 3.00 Å
   Ag (0.333, 0.667, 0.000): 12 Ag at 2.85–3.00 Å
   Ag (0.667, 0.333, 0.757): 9 Ag at 2.85–3.00 Å, 3 In at 2.95 Å

2) Pm-3m, 70.7 Å³ per formula unit, energy above the lowest 0 meV/atom; a = 4.135 Å
   In (0.500, 0.500, 0.500): 12 Ag at 2.92 Å
   Ag (0.500, 0.000, 0.000): 4 In at 2.92 Å, 8 Ag at 2.92 Å

3) P4/mmm, 71.8 Å³ per formula unit, energy above the lowest 45 meV/atom; a = 3.429 Å, c = 6.107 Å
   In (0.500, 0.500, 0.000): 10 Ag at 2.90–3.05 Å, 4 In at 3.43 Å
   Ag (0.000, 0.000, 0.740): 10 Ag at 2.83–3.43 Å, 4 In at 2.90 Å
   Ag (0.500, 0.500, 0.500): 12 Ag at 2.83–3.43 Å, 2 In at 3.05 Å

J2AgInCl6 in Fm-3m (No. 225): J = K, Rb and Cs (±0.03 eV/atom)

- K2AgInCl6: a 10.270 Å, J–Cl distance 3.63 Å, energy of formation -1.581 eV/atom
- Rb2AgInCl6: a 10.310 Å, J–Cl distance 3.65 Å, energy of formation -1.631 eV/atom
- Cs2AgInCl6: a 10.394 Å, J–Cl distance 3.68 Å, energy of formation -1.691 eV/atom

Crystal structures of AgInSe2 (±3 kJ/mol)

1) R3m, 109.4 Å³ per formula unit, energy above the lowest 38.3 kJ/mol
   In: 4 Se at 2.48–2.70 Å
   Ag: 4 Se at 2.54–2.76 Å
   Se: 3 In at 2.70 Å, 1 Ag at 2.76 Å
   Se: 1 In at 2.48 Å, 3 Ag at 2.54 Å
2) R-3m, 87.3 Å³ per formula unit, energy above the lowest 19.3 kJ/mol
   In: 6 Se at 2.75 Å
   Ag: 6 Se at 2.84 Å
   Se: 3 In at 2.75 Å, 3 Ag at 2.84 Å
3) Pna2_1, 108.7 Å³ per formula unit, energy above the lowest 0.8 kJ/mol
   In: 4 Se at 2.57–2.58 Å
   Ag: 4 Se at 2.63–2.64 Å
   Se: 2 In at 2.57–2.58 Å, 2 Ag at 2.63 Å
   Se: 2 In at 2.58 Å, 2 Ag at 2.63–2.64 Å
4) P4/mmm, 86.7 Å³ per formula unit, energy above the lowest 59.7 kJ/mol
   In: 6 Se at 2.77–2.80 Å
   Ag: 6 Se at 2.77–2.80 Å
   Se: 2 Ag at 2.77 Å, 4 In at 2.80 Å
   Se: 2 In at 2.77 Å, 4 Ag at 2.80 Å
5) I4_1/amd, 88.1 Å³ per formula unit, energy above the lowest 32.8 kJ/mol
   In: 6 Se at 2.64–2.81 Å
   Ag: 6 Se at 2.81–2.96 Å
   Se: 3 In at 2.64–2.81 Å, 3 Ag at 2.81–2.96 Å
6) I-42d, 108.6 Å³ per formula unit, energy above the lowest 0.0 kJ/mol
   In: 4 Se at 2.58 Å
   Ag: 4 Se at 2.63 Å
   Se: 2 In at 2.58 Å, 2 Ag at 2.63 Å

G2AgInF6 in Fm-3m (No. 225): G = K, Rb and Cs (±3 kJ/mol per atom)

| compound | a (Å) | G–F distance (Å) | formation energy (kJ/mol) |
| --- | --- | --- | --- |
| K2AgInF6 | 8.808 | 3.12 | −2455 |
| Rb2AgInF6 | 8.865 | 3.14 | −2494 |
| Cs2AgInF6 | 8.994 | 3.19 | −2530 |

T2AgIn in Fm-3m (No. 225): T = Pr, Pm, Dy, Ho and Lu (±0.05 eV per atom)

| compound | a (Å) | shortest distance from T (Å) | energy of formation (eV per formula unit) |
| --- | --- | --- | --- |
| Pr2AgIn | 7.592 | 3.29 | -1.67 |
| Pm2AgIn | 7.508 | 3.25 | -1.72 |
| Dy2AgIn | 7.340 | 3.18 | -1.81 |
| Ho2AgIn | 7.305 | 3.16 | -1.84 |
| Lu2AgIn | 7.195 | 3.12 | -1.72 |

Relaxed crystal structures (±0.05 eV/atom)

### Sc2AgIn
Space group Fm-3m (No. 225), 16 atoms in the conventional cell
Cell: a = 6.934 Å
Sc ×8 at 0.7500 0.2500 0.2500; neighbours 4 Ag at 3.00 Å, 4 In at 3.00 Å, 6 Sc at 3.47 Å
In ×4 at 0.0000 0.0000 0.5000; neighbours 8 Sc at 3.00 Å, 6 Ag at 3.47 Å
Ag ×4 at 0.0000 0.0000 0.0000; neighbours 8 Sc at 3.00 Å, 6 In at 3.47 Å
Volume 83.4 Å³ per formula unit, formation energy -0.402 eV/atom
Same arrangement of atoms: Lu2IrAg, ZrNbTc2, LiLu2Ru, VOs2Ga

---

### ScAg2In
Space group Fm-3m (No. 225), 16 atoms in the conventional cell
Cell: a = 6.673 Å
Sc ×4 at 0.5000 0.0000 0.0000; neighbours 8 Ag at 2.89 Å, 6 In at 3.34 Å
In ×4 at 0.5000 0.0000 0.5000; neighbours 8 Ag at 2.89 Å, 6 Sc at 3.34 Å
Ag ×8 at 0.2500 0.7500 0.7500; neighbours 4 In at 2.89 Å, 4 Sc at 2.89 Å, 6 Ag at 3.34 Å
Volume 74.3 Å³ per formula unit, formation energy -0.349 eV/atom
Same arrangement of atoms: TiCu2Ga, Hf2MnRh, TiTc2Ge, Zr2TcRh

---

### AgInSe2
Space group I-42d (No. 122), 16 atoms in the conventional cell
Cell: a = 6.073 Å, c = 11.773 Å
In ×4 at 0.0000 0.5000 0.2500; neighbours 4 Se at 2.58 Å
Ag ×4 at 0.0000 0.0000 0.5000; neighbours 4 Se at 2.63 Å
Se ×8 at 0.7500 0.7424 0.3750; neighbours 2 In at 2.58 Å, 2 Ag at 2.63 Å
Volume 108.6 Å³ per formula unit, formation energy -0.517 eV/atom
Same arrangement of atoms: LiGaTe2, BeCN2, CuInTe2, BeSiAs2

---

### Ag2In2SiSe6
Space group Cc (No. 9), 44 atoms in the conventional cell
Cell: a = 12.637 Å, b = 7.426 Å, c = 12.554 Å, β = 109.41 °
In ×4 at 0.9164 0.4067 0.0607; neighbours 4 Se at 2.59–2.62 Å
In ×4 at 0.7344 0.4400 0.2590; neighbours 4 Se at 2.59–2.61 Å
Si ×4 at 0.1692 0.7656 0.5022; neighbours 4 Se at 2.25–2.27 Å
Ag ×4 at 0.0989 0.2969 0.4143; neighbours 4 Se at 2.65–2.81 Å
Ag ×4 at 0.3977 0.5905 0.7535; neighbours 5 Se at 2.63–3.43 Å
Se ×4 at 0.8571 0.7466 0.0474; neighbours 1 Si at 2.25 Å, 1 In at 2.62 Å, 1 Ag at 2.75 Å
Se ×4 at 0.5929 0.4927 0.0564; neighbours 1 Si at 2.25 Å, 1 In at 2.61 Å, 1 Ag at 2.81 Å
Se ×4 at 0.9069 0.2633 0.2451; neighbours 2 In at 2.59 Å, 2 Ag at 2.63–2.65 Å
Se ×4 at 0.7895 0.2637 0.8735; neighbours 2 In at 2.59 Å, 2 Ag at 2.66–2.68 Å
Se ×4 at 0.0954 0.2668 0.8134; neighbours 1 Si at 2.25 Å, 1 In at 2.59 Å, 1 Ag at 2.70 Å
Se ×4 at 0.1246 0.4787 0.0872; neighbours 1 Si at 2.27 Å, 1 In at 2.60 Å, 2 Ag at 2.67–3.43 Å
Volume 277.8 Å³ per formula unit, formation energy -0.537 eV/atom

Relaxed crystal structures (±5 kJ/mol per atom)

AgInO2
Space group R3m (No. 160), 12 atoms in the conventional cell
Cell: a = 3.218 Å, c = 18.426 Å
In ×3; neighbours 6 O at 2.14–2.21 Å
Ag ×3; neighbours 4 O at 2.15–2.55 Å
O ×3; neighbours 3 In at 2.14 Å, 1 Ag at 2.15 Å
O ×3; neighbours 3 In at 2.21 Å, 3 Ag at 2.55 Å
Volume 55.1 Å³ per formula unit, formation energy -458 kJ/mol

---

Na4CuTe2O29
Space group P1 (No. 1), 36 atoms in the conventional cell
Cell: a = 4.665 Å, b = 8.084 Å, c = 15.741 Å, α = 102.88 °, β = 94.88 °, γ = 95.94 °
Na ×1; neighbours 9 O at 2.31–3.01 Å
Na ×1; neighbours 9 O at 2.31–3.02 Å
Na ×1; neighbours 8 O at 2.37–2.93 Å
Na ×1; neighbours 8 O at 2.37–2.91 Å
Cu ×1; neighbours 6 O at 1.91–2.44 Å
Te ×1; neighbours 5 O at 2.02–2.16 Å
Te ×1; neighbours 5 O at 2.02–2.15 Å
O ×1; neighbours 1 O at 1.46 Å, 1 Cu at 1.91 Å, 1 Te at 2.05 Å, 2 Na at 2.53–2.93 Å
O ×1; neighbours 1 O at 1.46 Å, 1 Cu at 1.92 Å, 1 Te at 2.05 Å, 2 Na at 2.53–2.91 Å
O ×1; neighbours 1 O at 1.48 Å, 1 Cu at 1.95 Å, 1 Te at 2.02 Å, 2 Na at 2.38–3.02 Å
O ×1; neighbours 1 O at 1.48 Å, 1 Cu at 1.95 Å, 1 Te at 2.02 Å, 2 Na at 2.38–3.01 Å
O ×1; neighbours 1 O at 1.33 Å, 1 Te at 2.16 Å, 3 Na at 2.46–2.97 Å
O ×1; neighbours 1 O at 1.33 Å, 1 Te at 2.15 Å, 3 Na at 2.47–2.97 Å
O ×1; neighbours 1 O at 1.21 Å
O ×1; neighbours 1 O at 1.26 Å
O ×1; neighbours 1 O at 1.47 Å, 1 Te at 2.07 Å, 1 Cu at 2.44 Å, 1 Na at 2.52 Å
O ×1; neighbours 1 O at 1.47 Å, 1 Te at 2.07 Å, 1 Cu at 2.44 Å, 1 Na at 2.52 Å
O ×1; neighbours 1 O at 1.47 Å, 1 Te at 2.02 Å
O ×1; neighbours 1 O at 1.47 Å, 1 Te at 2.02 Å
O ×1; neighbours 1 O at 1.33 Å, 1 Na at 2.41 Å
O ×1; neighbours 1 O at 1.33 Å, 1 Na at 2.39 Å
O ×1; neighbours 1 O at 1.48 Å, 3 Na at 2.36–2.40 Å
O ×1; neighbours 1 O at 1.48 Å, 3 Na at 2.36–2.40 Å
O ×1; neighbours 1 O at 1.46 Å, 4 Na at 2.31–2.40 Å
O ×1; neighbours 1 O at 1.46 Å, 4 Na at 2.31–2.41 Å
O ×1; neighbours 1 O at 1.21 Å
O ×1; neighbours 1 O at 1.21 Å
O ×1; neighbours 2 O at 1.26 Å
O ×1; neighbours 1 O at 1.21 Å, 1 Na at 2.72 Å
O ×1; neighbours 1 O at 1.21 Å
O ×1; neighbours 1 O at 1.21 Å
O ×1; neighbours 1 O at 1.21 Å
O ×1; neighbours 1 O at 1.21 Å
O ×1; neighbours 1 O at 1.27 Å, 1 Na at 2.59 Å
O ×1; neighbours 1 O at 1.21 Å
O ×1; neighbours 1 O at 1.21 Å
Volume 572.0 Å³ per formula unit, formation energy -1151 kJ/mol

---

K3ReC4N4O2
Space group P-1 (No. 2), 14 atoms in the conventional cell
Cell: a = 6.268 Å, b = 6.913 Å, c = 7.398 Å, α = 108.49 °, β = 109.91 °, γ = 104.51 °
K ×1; neighbours 2 O at 2.78 Å, 4 N at 2.82–2.85 Å
K ×2; neighbours 2 O at 2.76–2.79 Å, 4 N at 2.77–3.16 Å
Re ×1; neighbours 2 O at 1.79 Å, 4 C at 2.13 Å
C ×2; neighbours 1 N at 1.17 Å, 1 Re at 2.13 Å
C ×2; neighbours 1 N at 1.17 Å, 1 Re at 2.13 Å
N ×2; neighbours 1 C at 1.17 Å, 3 K at 2.77–3.13 Å
N ×2; neighbours 1 C at 1.17 Å, 3 K at 2.79–3.16 Å
O ×2; neighbours 1 Re at 1.79 Å, 3 K at 2.76–2.79 Å
Volume 261.7 Å³ per formula unit, formation energy -838 kJ/mol

---

Fe3Ni3P2
Space group C2 (No. 5), 32 atoms in the conventional cell
Cell: a = 12.655 Å, b = 4.415 Å, c = 8.931 Å, β = 134.70 °
Fe ×4; neighbours 2 P at 2.28–2.40 Å, 7 Fe at 2.38–3.45 Å, 6 Ni at 2.49–2.79 Å
Fe ×4; neighbours 2 P at 2.31–2.37 Å, 6 Fe at 2.37–2.94 Å, 6 Ni at 2.49–2.89 Å
Fe ×4; neighbours 4 P at 2.28–2.32 Å, 7 Ni at 2.52–3.00 Å, 4 Fe at 2.54–3.45 Å
Ni ×4; neighbours 3 P at 2.22–2.35 Å, 7 Fe at 2.49–2.78 Å, 3 Ni at 2.52–2.70 Å
Ni ×4; neighbours 3 P at 2.20–2.33 Å, 6 Fe at 2.49–2.79 Å, 4 Ni at 2.52–2.70 Å
Ni ×4; neighbours 4 P at 2.29–2.32 Å, 4 Ni at 2.52–2.63 Å, 6 Fe at 2.67–3.00 Å
P ×4; neighbours 5 Ni at 2.22–2.35 Å, 4 Fe at 2.28–2.37 Å
P ×4; neighbours 5 Ni at 2.20–2.33 Å, 4 Fe at 2.30–2.40 Å
Volume 88.7 Å³ per formula unit, formation energy -299 kJ/mol

---

CuAlSnSe4
Space group I-4 (No. 82), 14 atoms in the conventional cell
Cell: a = 5.560 Å, c = 10.988 Å
Al ×2; neighbours 4 Se at 2.39 Å
Cu ×2; neighbours 4 Se at 2.44 Å
Sn ×2; neighbours 4 Se at 2.54 Å
Se ×8; neighbours 1 Al at 2.39 Å, 1 Cu at 2.44 Å, 1 Sn at 2.54 Å
Volume 169.8 Å³ per formula unit, formation energy -446 kJ/mol

---

SrSiO3
Space group R-3 (No. 148), 30 atoms in the conventional cell
Cell: a = 4.978 Å, c = 16.011 Å
Sr ×6; neighbours 9 O at 2.32–3.09 Å
Si ×6; neighbours 6 O at 1.80–1.84 Å
O ×18; neighbours 2 Si at 1.80–1.84 Å, 3 Sr at 2.32–3.09 Å
Volume 57.3 Å³ per formula unit, formation energy -1463 kJ/mol

K2AgInM6 in Fm-3m (No. 225): M = F, Cl, Br and I (±3 kJ/mol per atom)

compound	a (Å)	formation energy from the elements (kJ/mol)
K2AgInF6	8.808	-2455
K2AgInCl6	10.270	-1525
K2AgInBr6	10.807	-1208
K2AgInI6	11.637	-867